Crystal structure (calculated, ±1.2 kcal/mol per atom)

### Nd2Ir3Sb4
Space group Pnma (No. 62), 36 atoms in the conventional cell
Cell: a = 16.086 Å, b = 4.522 Å, c = 10.854 Å
Nd ×4 at 0.0065 0.2500 0.7477
Nd ×4 at 0.2514 0.2500 0.5866
Sb ×4 at 0.1501 0.2500 0.2733
Sb ×4 at 0.2125 0.2500 0.8861
Sb ×4 at 0.3932 0.2500 0.0613
Sb ×4 at 0.4316 0.2500 0.4435
Ir ×4 at 0.0559 0.2500 0.4648
Ir ×4 at 0.0928 0.2500 0.0542
Ir ×4 at 0.3158 0.2500 0.2744
Volume 197.4 Å³ per formula unit, formation energy -167 kcal/mol